Mixtures of solids and their lowest-energy products at 0 K (calculated, from a machine-learned potential)

2 Bi2O3 + 3 Th = 4 Bi + 3 ThO2   -612 ± 6 kcal/mol
LiF + FeF3 = LiFeF4   -1 ± 1 kcal/mol
PmBr3 + WBr4: no products of lower energy found
3 HgCl2 + 2 Al = 3 Hg + 2 AlCl3   -175 ± 5 kcal/mol
4 Tl2Te3 + 2 Dy2Te3 = 3 DyTe3 + 7 TlTe + DyTlTe2   -23 ± 20 kcal/mol
CeBr3 + 3 K = Ce + 3 KBr   -71 ± 3 kcal/mol

Reactions of solids, 0 K

5 Bi2O3 + N2O5 = 2 Bi5NO10   -57 ± 30 kcal/mol
2 WO3 + Y2O3 = Y2W2O9   -32 ± 5 kcal/mol
BaTe + Y2Te3 = BaY2Te4   -7 ± 5 kcal/mol
2 EuO + Al2O3 = Eu2Al2O5   1 ± 3 kcal/mol
MoO3 + Lu2O3 = Lu2MoO6   -20 ± 3 kcal/mol
Ag2S + 5 Sm2S3 = 2 AgSm5S8   7 ± 15 kcal/mol
2 BaF2 + FeF2 = Ba2FeF6   2 ± 1.5 kcal/mol
SrS + Bi2S3 = SrBi2S4   0 ± 4 kcal/mol

Mixtures of solids and their lowest-energy products at 0 K

Bi2O3 + P2O5 ⟶ 2 BiPO4
Formation energies (eV): Bi2O3 -5.92; P2O5 -15.77; BiPO4 -12.57.
ΔE = 2×(-12.57) − 1×(-5.92) − 1×(-15.77) = -3.45 ± 0.2 eV

P2Se5 + ZrSe2 ⟶ 2 Se + 2 PSe + ZrSe3
Formation energies (eV): P2Se5 -0.27; ZrSe2 -4.56; Se 0.00; PSe -0.18; ZrSe3 -4.94.
ΔE = 2×(0.00) + 2×(-0.18) + 1×(-4.94) − 1×(-0.27) − 1×(-4.56) = -0.47 ± 0.4 eV

PdSe + PtSe2: no products of lower energy found

9 PdF2 + 4 U ⟶ 9 Pd + 2 U2F9
Formation energies (eV): PdF2 -3.736; U 0.000; Pd 0.000; U2F9 -41.918.
ΔE = 9×(0.000) + 2×(-41.918) − 9×(-3.736) − 4×(0.000) ≈ -50.21 ± 0.6 eV

BeSe + Ni: no products of lower energy found

PbCl2 + Mo: no products of lower energy found

2 NiF2 + Th ⟶ 2 Ni + ThF4
Formation energies (eV): NiF2 -6.8402; Th 0.0000; Ni 0.0000; ThF4 -21.9153.
ΔE = 2×(0.0000) + 1×(-21.9153) − 2×(-6.8402) − 1×(0.0000) ≈ -8.23 ± 0.14 eV

PbI2 + SiI4: no products of lower energy found

SrO + Fe: no products of lower energy found

SiF4 + Re: no products of lower energy found

Relaxed crystal structures (±0.05 eV/atom)

### Bi2O5
Space group Pmc2_1 (No. 26), 14 atoms in the conventional cell
Cell: a = 3.895 Å, b = 13.248 Å, c = 4.091 Å
Bi ×2 at 0.5000 0.3926 0.7344
Bi ×2 at 0.5000 0.8927 0.2299
O ×2 at 0.5000 0.4431 0.2526
O ×2 at 0.5000 0.9429 0.7481
O ×2 at 0.0000 0.1146 0.8733
O ×2 at 0.0000 0.6152 0.3783
O ×2 at 0.5000 0.7498 0.0334
Volume 105.5 Å³ per formula unit, formation energy -0.555 eV/atom

### BNH6
Space group Cmc2_1 (No. 36), 32 atoms in the conventional cell
Cell: a = 5.981 Å, b = 6.642 Å, c = 6.080 Å
B ×4 at 0.0000 0.3507 0.2016
H ×8 at 0.1380 0.1305 0.4324
H ×4 at 0.0000 0.3101 0.5559
H ×4 at 0.0000 0.2381 0.0442
H ×8 at 0.6663 0.9561 0.2046
N ×4 at 0.0000 0.2198 0.4204
Volume 60.4 Å³ per formula unit, formation energy -0.279 eV/atom

### OsN2
Space group P4/mbm (No. 127), 6 atoms in the conventional cell
Cell: a = 4.380 Å, c = 2.647 Å
Os ×2 at 0.0000 0.0000 0.0000
N ×4 at 0.3863 0.8863 0.5000
Volume 25.4 Å³ per formula unit, formation energy 1.274 eV/atom

M3BiO3 in I-43m (No. 217): M = Li, Na and K (±0.7 kcal/mol per atom)

compound: Li3BiO3, Na3BiO3, K3BiO3
a (Å): 8.768, 9.578, 10.610
volume per formula unit (Å³): 84.3, 109.8, 149.3
M–O distance (Å): 1.86, 2.33, 2.66
formation energy from the elements (kcal/mol): -283, -256, -247

Mixtures of solids and their lowest-energy products at 0 K

Bi2O3 + Sm2O3: no products of lower energy found
TlF3 + 3 SbF5 ⟶ TlSb3F18   -0.67 ± 0.16 eV